Relaxed crystal structure (computed, ±0.7 kcal/mol per atom)

### NaCuZr2F11
Space group P-1 (No. 2), 15 atoms in the conventional cell
Cell: a = 5.450 Å, b = 5.748 Å, c = 7.632 Å, α = 110.63 °, β = 96.49 °, γ = 106.38 °
Na ×1 at 0.0000 0.0000 0.0000; neighbours 6 F at 2.18–2.47 Å
Zr ×2 at 0.4863 0.2677 0.7638; neighbours 7 F at 1.94–2.14 Å
Cu ×1 at 0.0000 0.5000 0.5000; neighbours 6 F at 1.91–2.29 Å
F ×2 at 0.2355 0.8109 0.1121; neighbours 1 Zr at 1.94 Å, 1 Na at 2.18 Å
F ×2 at 0.1969 0.9313 0.7173; neighbours 1 Zr at 2.01 Å, 1 Cu at 2.29 Å, 1 Na at 2.47 Å
F ×2 at 0.7530 0.4872 0.6575; neighbours 1 Cu at 1.91 Å, 1 Zr at 2.08 Å
F ×2 at 0.3530 0.3335 0.0245; neighbours 2 Zr at 2.14 Å, 1 Na at 2.24 Å
F ×2 at 0.7876 0.6137 0.3493; neighbours 1 Cu at 1.94 Å, 1 Zr at 2.03 Å
F ×1 at 0.5000 0.0000 0.5000; neighbours 2 Zr at 2.08 Å
Volume 208.5 Å³ per formula unit, formation energy -1192 kcal/mol